Relaxed crystal structures (calculated, ±0.04 eV/atom)

Na4MgTi3P6O24
Space group P1 (No. 1), 114 atoms in the conventional cell
Cell: a = 8.594 Å, b = 8.611 Å, c = 21.551 Å, α = 89.91 °, β = 89.91 °, γ = 60.08 °
Na: neighbours 6 to 8 O at 2.24–3.04 Å
Mg: neighbours 6 O at 1.96–2.27 Å
Ti: neighbours 6 O at 1.83–2.06 Å
P: neighbours 4 O at 1.48–1.59 Å
O: neighbours 1 P at 1.48–1.59 Å, 0 to 1 Mg at 1.96–2.27 Å, 0 to 3 Na at 2.24–3.04 Å, 0 to 1 Ti at 1.83–2.06 Å
Volume 460.7 Å³ per formula unit, formation energy -2.793 eV/atom

HgMnC4N4S4
Space group I-4 (No. 82), 28 atoms in the conventional cell
Cell: a = 11.318 Å, c = 4.170 Å
Mn ×2 at 0.5000 0.0000 0.7500; neighbours 4 N at 2.07 Å
Hg ×2 at 0.5000 0.5000 0.5000; neighbours 4 S at 2.57 Å
C ×8 at 0.2663 0.0851 0.1308; neighbours 1 N at 1.17 Å, 1 S at 1.65 Å
S ×8 at 0.1450 0.1323 0.3083; neighbours 1 C at 1.65 Å, 1 Hg at 2.57 Å
N ×8 at 0.3535 0.0530 0.0093; neighbours 1 C at 1.17 Å, 1 Mn at 2.07 Å
Volume 267.1 Å³ per formula unit, formation energy 0.071 eV/atom

Np2SO9
Space group Pnma (No. 62), 48 atoms in the conventional cell
Cell: a = 15.837 Å, b = 6.898 Å, c = 6.480 Å
Np ×4 at 0.6011 0.7500 0.6902; neighbours 7 O at 1.82–2.46 Å
Np ×4 at 0.8430 0.7500 0.9590; neighbours 8 O at 1.83–2.72 Å
S ×4 at 0.4362 0.7500 0.0752; neighbours 4 O at 1.46–1.48 Å
O ×4 at 0.4958 0.7500 0.5750; neighbours 2 Np at 1.83–2.43 Å
O ×4 at 0.7086 0.7500 0.7887; neighbours 2 Np at 1.82–2.40 Å
O ×8 at 0.8481 0.4856 0.9348; neighbours 2 Np at 1.83–2.46 Å
O ×4 at 0.5246 0.7500 0.0111; neighbours 1 S at 1.46 Å, 1 Np at 2.41 Å
O ×8 at 0.4191 0.5815 0.2100; neighbours 1 S at 1.48 Å, 2 Np at 2.40–2.72 Å
O ×4 at 0.3788 0.7500 0.8988; neighbours 1 S at 1.46 Å, 1 Np at 2.39 Å
O ×4 at 0.7662 0.7500 0.1707; neighbours 1 Np at 1.83 Å
Volume 177.0 Å³ per formula unit, formation energy -2.388 eV/atom